Dy3ReO7 polymorphs (computed, ±7 meV/atom)

a) C222_1, 142.4 Å³ per formula unit, energy above the lowest 0 meV/atom; a = 7.371 Å, b = 10.439 Å, c = 7.402 Å
   Dy (0.020, 0.500, 0.500): 8 O at 2.30–2.78 Å
   Dy (0.233, 0.767, 0.254): 7 O at 2.20–2.39 Å
   Re (0.501, 0.500, 0.500): 6 O at 1.93–2.00 Å
   O (0.689, 0.374, 0.533): 1 Re at 1.93 Å, 3 Dy at 2.27–2.78 Å
   O (0.297, 0.377, 0.526): 1 Re at 1.98 Å, 3 Dy at 2.27–2.42 Å
   O (0.000, 0.370, 0.250): 4 Dy at 2.24–2.30 Å
   O (0.000, 0.365, 0.750): 4 Dy at 2.20–2.33 Å
   O (0.000, 0.927, 0.250): 2 Re at 2.00 Å, 2 Dy at 2.39 Å
b) Cmcm, 141.8 Å³ per formula unit, energy above the lowest 0 meV/atom; a = 7.338 Å, b = 10.433 Å, c = 7.411 Å
   Dy (0.233, 0.733, 0.750): 7 O at 2.20–2.40 Å
   Dy (0.000, 0.000, 0.000): 8 O at 2.30–2.57 Å
   Re (0.500, 0.000, 0.000): 6 O at 1.96–2.00 Å
   O (0.698, 0.124, 0.471): 1 Re at 1.96 Å, 3 Dy at 2.27–2.57 Å
   O (0.000, 0.572, 0.750): 2 Re at 2.00 Å, 2 Dy at 2.40 Å
   O (0.000, 0.865, 0.750): 4 Dy at 2.20–2.33 Å
   O (0.000, 0.870, 0.250): 4 Dy at 2.24–2.30 Å

* * *

EuRe2O8 polymorphs (±1.7 kcal/mol)

a) P-3m1, 183.3 Å³ per formula unit, energy above the lowest 0.0 kcal/mol; a = 6.565 Å, c = 4.910 Å
   Eu (0.000, 0.000, 0.500): 6 O at 2.48 Å
   Re (0.333, 0.667, 0.863): 4 O at 1.71–1.74 Å
   O (0.188, 0.812, 0.755): 1 Re at 1.74 Å, 1 Eu at 2.48 Å
   O (0.333, 0.667, 0.211): 1 Re at 1.71 Å

b) P-3m1, 182.8 Å³ per formula unit, energy above the lowest 0.0 kcal/mol; a = 6.564 Å, c = 4.900 Å
   Eu (0.000, 0.000, 0.500): 6 O at 2.48 Å
   Re (0.333, 0.667, 0.863): 4 O at 1.71–1.74 Å
   O (0.188, 0.812, 0.755): 1 Re at 1.74 Å, 1 Eu at 2.48 Å
   O (0.333, 0.667, 0.213): 1 Re at 1.71 Å

* * *

Mixtures of solids and their lowest-energy products at 0 K

ReF7 + Xe: no products of lower energy found
3 PbF2 + 2 La → 3 Pb + 2 LaF3   -1433 ± 20 kJ/mol
OsS2 + 2 Fe → Os + 2 FeS   -40 ± 16 kJ/mol
AuCl3 + NiCl2: no products of lower energy found

* * *

ReF7 + TlF3: no products of lower energy found
5 GaN + 15 Li → 3 Li2Ga + Li3N + 2 Li3GaN2   -521 ± 200 kJ/mol
Tb2O3 + Eu2O3: no products of lower energy found
Sc2S3 + Al: no products of lower energy found

* * *

ReF7 + WF6: no products of lower energy found
2 TlBr3 + 3 Eu → 2 Tl + 3 EuBr2   -1694 ± 20 kJ/mol
HgF2 + Mn → Hg + MnF2   -419 ± 8 kJ/mol

* * *

ReF7 + CoF3: no products of lower energy found
2 LiF + PtF4 → Li2PtF6   -124 ± 6 kJ/mol
UCl6 + NiCl2: no products of lower energy found
3 RbF + TiF4 → Rb3TiF7   -206 ± 8 kJ/mol
2 IrCl3 + 3 Pb → 2 Ir + 3 PbCl2   -562 ± 20 kJ/mol
WS2 + PbS: no products of lower energy found

* * *

Relaxed crystal structure (±0.7 kcal/mol per atom)

### ReF7
Space group P-1 (No. 2), 16 atoms in the conventional cell
Cell: a = 5.042 Å, b = 5.067 Å, c = 9.084 Å, α = 91.23 °, β = 92.97 °, γ = 114.46 °
Re ×2 at 0.1401 0.8696 0.7530; neighbours 7 F at 1.81–1.86 Å
F ×2 at 0.8331 0.5855 0.6510; neighbours 1 Re at 1.81 Å
F ×2 at 0.4255 0.1567 0.8646; neighbours 1 Re at 1.81 Å
F ×2 at 0.9406 0.7223 0.9187; neighbours 1 Re at 1.85 Å
F ×2 at 0.2144 0.1487 0.6137; neighbours 1 Re at 1.85 Å
F ×2 at 0.3020 0.6374 0.8373; neighbours 1 Re at 1.85 Å
F ×2 at 0.3520 0.7911 0.6122; neighbours 1 Re at 1.85 Å
F ×2 at 0.8921 0.0518 0.7803; neighbours 1 Re at 1.86 Å
Volume 105.4 Å³ per formula unit, formation energy -355 kcal/mol

* * *

Mixtures of solids and their lowest-energy products at 0 K

ReF7 + 7 Li -> Re + 7 LiF   -29.56 ± 0.3 eV
PdSe + 2 Na -> Pd + Na2Se   -3.03 ± 0.15 eV
CuO + Au2O3: no products of lower energy found

* * *

ReF7 + MnF2 ⟶ MnF3 + ReF6   −83 ± 8 kJ/mol
Na2Te + Ni: no products of lower energy found
ThF4 + TaF5: no products of lower energy found
LiF + MgF2: no products of lower energy found
InBr3 + PBr5: no products of lower energy found
6 Sm2Se3 + 9 Ti ⟶ 12 SmSe + 2 Ti2Se + Ti5Se4   −514 ± 140 kJ/mol
3 Np2O5 + 2 Bi ⟶ Bi2O3 + 6 NpO2   −432 ± 40 kJ/mol
AgBr + 2 RbBr ⟶ Rb2AgBr3   −7 ± 4 kJ/mol
12 FeSe + 6 Na2Se ⟶ 3 Fe + FeSe2 + 4 Na3Fe2Se4   −277 ± 150 kJ/mol
2 NdF3 + 9 Mg ⟶ 3 MgF2 + 2 Mg3Nd   −87 ± 30 kJ/mol

* * *

ReO2F3 polymorphs (±7 meV/atom)

a) P2_1/c, 86.7 Å³ per formula unit, relative energy 4 meV/atom; a = 15.338 Å, b = 9.884 Å, c = 9.189 Å, β = 95.4 °
   Re: 2 O at 1.67 Å, 4 F at 1.84–2.11 Å
   O: 1 Re at 1.67 Å
   F: 1 to 2 Re at 1.84–2.11 Å
b) P2_1/c, 81.3 Å³ per formula unit, relative energy 0 meV/atom; a = 5.420 Å, b = 4.894 Å, c = 12.396 Å, β = 98.6 °
   Re: 2 O at 1.67 Å, 4 F at 1.83–2.11 Å
   O: 1 Re at 1.67 Å
   F: 1 to 2 Re at 1.83–2.11 Å
c) Cmce, 91.0 Å³ per formula unit, relative energy 9 meV/atom; a = 11.010 Å, b = 9.868 Å, c = 13.406 Å
   Re: 2 O at 1.67 Å, 4 F at 1.84–2.09 Å
   O: 1 Re at 1.67 Å
   F: 1 to 2 Re at 1.84–2.09 Å